## Relaxed crystal structures (calculated, machine-learned potential, ±3 kJ/mol per atom)

Y3CBr3
Space group R-3 (No. 148), 42 atoms in the conventional cell
Cell: a = 6.497 Å, c = 29.013 Å
Y ×18 at 0.9819 0.6667 0.7135; neighbours 2 C at 2.51 Å, 3 Br at 2.82–2.90 Å
C ×6 at 0.6667 0.3333 0.6667; neighbours 6 Y at 2.51 Å
Br ×18 at 0.3335 0.9927 0.7783; neighbours 3 Y at 2.82–2.90 Å
Volume 176.7 Å³ per formula unit, formation energy -1033 kJ/mol

CaBr
Space group P-6m2 (No. 187), 2 atoms in the conventional cell
Cell: a = 3.867 Å, c = 4.355 Å
Ca ×1 at 0.6667 0.3333 0.5000; neighbours 6 Br at 3.12 Å
Br ×1 at 0.0000 0.0000 0.0000; neighbours 6 Ca at 3.12 Å
Volume 56.4 Å³ per formula unit, formation energy -265 kJ/mol
Same arrangement of atoms: SmBr, YbBr

CaBr2
Space group Pnnm (No. 58), 6 atoms in the conventional cell
Cell: a = 6.511 Å, b = 6.840 Å, c = 4.320 Å
Ca ×2 at 0.5000 0.0000 0.0000; neighbours 6 Br at 2.88 Å
Br ×4 at 0.7578 0.3439 0.0000; neighbours 3 Ca at 2.88 Å
Volume 96.2 Å³ per formula unit, formation energy -672 kJ/mol